ERh2Pb (Fm-3m), E = Pm, Tb, Ho, Er, Tm and Lu (computed, ±0.05 eV/atom)

| compound | a (Å) | volume per formula unit (Å³) | E–Rh distance (Å) | formation energy from the elements (eV/atom) |
| --- | --- | --- | --- | --- |
| PmRh2Pb | 6.694 | 75.0 | 2.90 | -0.589 |
| TbRh2Pb | 6.632 | 72.9 | 2.87 | -0.634 |
| HoRh2Pb | 6.600 | 71.9 | 2.86 | -0.666 |
| ErRh2Pb | 6.585 | 71.4 | 2.85 | -0.673 |
| TmRh2Pb | 6.574 | 71.0 | 2.85 | -0.674 |
| LuRh2Pb | 6.539 | 69.9 | 2.83 | -0.687 |

* * *

RSm3 (P6_3/mmc), R = Pr, Nd, Pm, Gd, Tb, Dy, Ho, Er, Tm, Yb and Lu

compound  a (Å)  c (Å)  volume per formula unit (Å³)  energy of formation (eV/atom)
PrSm3     7.225  5.803  131.2                         0.014
NdSm3     7.216  5.791  130.6                         0.010
PmSm3     7.199  5.784  129.8                         0.008
GdSm3     7.206  5.781  130.0                         0.010
TbSm3     7.187  5.753  128.7                         0.008
DySm3     7.173  5.745  128.0                         0.007
HoSm3     7.170  5.737  127.7                         0.008
ErSm3     7.164  5.732  127.4                         0.005
TmSm3     7.161  5.727  127.2                         0.006
YbSm3     7.246  5.820  132.3                         0.043
LuSm3     7.165  5.726  127.3                         0.016

* * *

RTiO3 (Pm-3m), R = La, Ce, Pr, Sm and Yb (±0.7 kcal/mol per atom)

- LaTiO3: a 3.918 Å, volume per formula unit 60.1 Å³, R–O distance 2.77 Å, formation energy -399 kcal/mol
- CeTiO3: a 3.897 Å, volume per formula unit 59.2 Å³, R–O distance 2.76 Å, formation energy -396 kcal/mol
- PrTiO3: a 3.887 Å, volume per formula unit 58.7 Å³, R–O distance 2.75 Å, formation energy -393 kcal/mol
- SmTiO3: a 3.880 Å, volume per formula unit 58.4 Å³, R–O distance 2.74 Å, formation energy -400 kcal/mol
- YbTiO3: a 3.844 Å, volume per formula unit 56.8 Å³, R–O distance 2.72 Å, formation energy -389 kcal/mol